Polymorphs of Ag2MgBr2O4 (calculated, ±7 meV/atom)

a) Pm, 173.5 Å³ per formula unit, energy above the lowest 6 meV/atom; a = 4.283 Å, b = 3.609 Å, c = 11.235 Å, β = 92.7 °
   Mg: 4 O at 1.94–2.00 Å, 1 Br at 2.78 Å
   Ag: 0 to 1 O at 2.47 Å, 5 Br at 2.77–2.97 Å
   Br: 5 Ag at 2.77–2.97 Å, 0 to 1 Mg at 2.78 Å
   O: 1 O at 1.20–1.58 Å, 0 to 2 Mg at 1.94–2.00 Å, 0 to 1 Ag at 2.47 Å
b) P1, 173.5 Å³ per formula unit, energy above the lowest 6 meV/atom; a = 3.609 Å, b = 4.284 Å, c = 11.240 Å, α = 93.4 °, β = 90.4 °, γ = 90.2 °
   Mg: 4 O at 1.94–2.00 Å, 1 Br at 2.78 Å
   Ag: 5 Br at 2.77–2.97 Å, 0 to 1 O at 2.47 Å
   Br: 5 Ag at 2.77–2.97 Å, 0 to 1 Mg at 2.78 Å
   O: 1 O at 1.21–1.58 Å, 0 to 2 Mg at 1.94–2.00 Å, 0 to 1 Ag at 2.47 Å
c) Pm, 157.0 Å³ per formula unit, energy above the lowest 0 meV/atom; a = 3.839 Å, b = 3.356 Å, c = 12.251 Å, β = 95.8 °
   Mg: 5 O at 2.06–2.52 Å, 1 Br at 3.02 Å
   Ag: 5 Br at 2.76–2.80 Å
   Br: 5 Ag at 2.76–2.80 Å, 0 to 1 Mg at 3.02 Å
   O: 1 O at 1.21–1.48 Å, 0 to 2 Mg at 2.06–2.52 Å


Lowest-energy products of mixtures of solids, 0 K

AgBr + Rh: no products of lower energy found
SbF5 + 2 Tl ⟶ Tl2SbF5   -2.97 ± 0.16 eV
FeCl3 + OsCl4: no products of lower energy found
2 AcCl3 + 3 Ca ⟶ 2 Ac + 3 CaCl2   -1.92 ± 0.2 eV
ThCl4 + YCl3: no products of lower energy found
NaF + Re: no products of lower energy found
H2O + Sc2O3 ⟶ 2 ScHO2   -0.14 ± 0.3 eV
Ac2S3 + Hf: no products of lower energy found
Ac2S3 + 3 Ho ⟶ 2 Ac + 3 HoS   -1.20 ± 0.7 eV
Al2S3 + 2 Ac ⟶ 2 Al + Ac2S3   -5.82 ± 0.6 eV


Reaction energies between solids at 0 K

6 AgBr + Nd2Se3 ⟶ 3 Ag2Se + 2 NdBr3   -180 ± 50 kJ/mol
3 CaI2 + Ga2Te3 ⟶ 3 CaTe + 2 GaI3   263 ± 40 kJ/mol


Polymorphs of Ag3SBr

a) Fmm2, 109.0 Å³ per formula unit, relative energy 7 meV/atom
   Ag: 2 S at 2.42–2.59 Å, 2 Br at 2.70–3.38 Å
   S: 6 Ag at 2.42–2.59 Å
   Br: 6 Ag at 2.70–3.38 Å

b) Pm, 109.9 Å³ per formula unit, relative energy 11 meV/atom
   Ag: 2 S at 2.48–2.51 Å, 1 to 2 Br at 2.72–3.05 Å
   S: 6 Ag at 2.48–2.51 Å
   Br: 5 Ag at 2.72–3.05 Å

c) P1, 106.1 Å³ per formula unit, relative energy 0 meV/atom
   Ag: 2 S at 2.45–2.57 Å, 2 to 3 Br at 2.67–3.41 Å
   S: 6 Ag at 2.45–2.57 Å
   Br: 7 Ag at 2.67–3.41 Å